Relaxed crystal structure (calculated, ±0.03 eV per atom)

### YbPb3Te4
Space group C2/m (No. 12), 16 atoms in the conventional cell
Cell: a = 15.060 Å, b = 4.526 Å, c = 7.859 Å, β = 100.12 °
Yb ×2 at 0.0000 0.0000 0.5000
Te ×4 at 0.3785 0.0000 0.6206
Te ×4 at 0.1237 0.0000 0.8689
Pb ×4 at 0.2497 0.5000 0.7491
Pb ×2 at 0.5000 0.0000 0.0000
Volume 263.7 Å³ per formula unit, formation energy -5.66 eV per formula unit